# Lowest-energy products of mixtures of solids, 0 K (calculated)

3 HfTe2 + 4 Er -> 3 Hf + 2 Er2Te3
Formation energies (kJ/mol): HfTe2 -286.6; Er 0.0; Hf 0.0; Er2Te3 -796.5.
ΔE = 3×(0.0) + 2×(-796.5) − 3×(-286.6) − 4×(0.0) ≈ -733 ± 50 kJ/mol

OsS2 + PtS: no products of lower energy found

TmCl3 + ScCl3: no products of lower energy found

3 NiO + 2 Cr -> 3 Ni + Cr2O3
Formation energies (kJ/mol): NiO -237; Cr 0; Ni 0; Cr2O3 -1133.
ΔE = 3×(0) + 1×(-1133) − 3×(-237) − 2×(0) = -422 ± 15 kJ/mol

ZnI2 + CoI2: no products of lower energy found

AcCl3 + Tc: no products of lower energy found

HfTe2 + Tm2Te3: no products of lower energy found

LuCl3 + Zr: no products of lower energy found

28 TaI5 + 35 Zr ⟶ 13 Ta + 5 Ta3I7 + 35 ZrI3
Formation energies (kJ/mol): TaI5 -293.4; Zr 0.0; Ta 0.0; Ta3I7 -538.9; ZrI3 -422.9.
ΔE = 13×(0.0) + 5×(-538.9) + 35×(-422.9) − 28×(-293.4) − 35×(0.0) ≈ -9281 ± 80 kJ/mol

GaCl3 + YCl3: no products of lower energy found

CuCl2 + SrCl2: no products of lower energy found

EuS + Pm: no products of lower energy found

TbI3 + Hf: no products of lower energy found

AuF3 + Tb ⟶ Au + TbF3
Formation energies (kJ/mol): AuF3 -370; Tb 0; Au 0; TbF3 -1698.
ΔE = 1×(0) + 1×(-1698) − 1×(-370) − 1×(0) = -1328 ± 10 kJ/mol

# Polymorphs of Mg6HfTi (±7 meV/atom)

A) Amm2, 167.9 Å³ per formula unit, relative energy 0 meV/atom; a = 4.768 Å, b = 9.507 Å, c = 7.408 Å
   Hf (0.000, 0.000, 0.649): 12 Mg at 2.97–3.32 Å, 2 Ti at 3.34–4.07 Å
   Mg (0.000, 0.261, 0.875): 2 Ti at 2.99–3.06 Å, 2 Hf at 2.99–3.05 Å, 8 Mg at 3.02–3.44 Å
   Mg (0.500, 0.000, 0.888): 2 Ti at 2.85 Å, 2 Hf at 2.97 Å, 8 Mg at 3.01–3.44 Å
   Mg (0.500, 0.000, 0.364): 8 Mg at 3.01–3.30 Å, 2 Ti at 3.09 Å, 2 Hf at 3.18 Å
   Mg (0.500, 0.243, 0.625): 8 Mg at 3.01 Å, 2 Hf at 3.32 Å, 2 Ti at 3.42 Å
   Ti (0.000, 0.500, 0.599): 12 Mg at 2.85–3.42 Å, 2 Hf at 3.34–4.07 Å

B) Amm2, 171.9 Å³ per formula unit, relative energy 19 meV/atom; a = 4.962 Å, b = 6.214 Å, c = 11.152 Å
   Hf (0.000, 0.500, 0.185): 2 Ti at 2.87 Å, 10 Mg at 3.05–3.34 Å
   Mg (0.500, 0.743, 0.078): 8 Mg at 3.01–3.21 Å, 2 Ti at 3.03–3.35 Å, 2 Hf at 3.14 Å
   Mg (0.500, 0.000, 0.328): 10 Mg at 3.05–3.21 Å, 2 Ti at 3.11 Å
   Mg (0.000, 0.258, 0.423): 8 Mg at 3.00–3.25 Å, 2 Hf at 3.05–3.34 Å, 2 Ti at 3.14 Å
   Mg (0.000, 0.000, 0.170): 10 Mg at 3.05–3.25 Å, 2 Hf at 3.11 Å
   Ti (0.500, 0.500, 0.315): 2 Hf at 2.87 Å, 10 Mg at 3.03–3.35 Å